Mixtures of solids and their lowest-energy products at 0 K (calculated, from a machine-learned potential)

2 RuO2 + Tm2O3 = Tm2Ru2O7   -5 ± 4 kcal/mol
Tl2Te + Ag2Te = 2 AgTlTe   -4 ± 4 kcal/mol
ZrCl4 + Co: no products of lower energy found


RuO2 + Yb2O3: no products of lower energy found

8 GeSe + 4 CuSe -> 3 Ge + 3 GeSe2 + 2 Cu2GeSe3
Formation energies (eV): GeSe -0.485; CuSe -0.433; Ge 0.000; GeSe2 -0.971; Cu2GeSe3 -2.135.
ΔE = 3×(0.000) + 3×(-0.971) + 2×(-2.135) − 8×(-0.485) − 4×(-0.433) ≈ -1.57 ± 0.9 eV

WO3 + B2O3: no products of lower energy found

PI3 + Pr -> P + PrI3
Formation energies (eV): PI3 -0.24; Pr 0.00; P 0.00; PrI3 -6.17.
ΔE = 1×(0.00) + 1×(-6.17) − 1×(-0.24) − 1×(0.00) = -5.93 ± 0.1 eV


5 RuO2 + 4 EuO ⟶ Ru + 2 Eu2Ru2O7
Formation energies (eV): RuO2 -3.217; EuO -6.179; Ru 0.000; Eu2Ru2O7 -24.001.
ΔE = 1×(0.000) + 2×(-24.001) − 5×(-3.217) − 4×(-6.179) ≈ -7.20 ± 0.5 eV

HfS2 + Cu: no products of lower energy found

PdF4 + 2 Zn ⟶ Pd + 2 ZnF2
Formation energies (eV): PdF4 -5.671; Zn 0.000; Pd 0.000; ZnF2 -8.007.
ΔE = 1×(0.000) + 2×(-8.007) − 1×(-5.671) − 2×(0.000) ≈ -10.34 ± 0.14 eV

EuF2 + Lu: no products of lower energy found